Relaxed crystal structure (computed, ±3 kJ/mol per atom)

Rb2Ba8MgSb6O2
Space group Fmm2 (No. 42), 76 atoms in the conventional cell
Cell: a = 12.589 Å, b = 16.546 Å, c = 13.365 Å
Rb ×8 at 0.7421 0.0000 0.2447; neighbours 6 Sb at 3.40–4.14 Å, 1 Mg at 3.43 Å, 8 Ba at 4.17–4.70 Å
Ba ×16 at 0.1541 0.8573 0.0039; neighbours 1 O at 2.53 Å, 5 Sb at 3.50–4.07 Å, 2 Rb at 4.20–4.34 Å
Ba ×8 at 0.5000 0.8119 0.8467; neighbours 1 O at 2.42 Å, 1 Mg at 3.12 Å, 5 Sb at 3.58–4.23 Å, 2 Rb at 4.70 Å
Ba ×8 at 0.5000 0.8467 0.1484; neighbours 1 O at 2.59 Å, 5 Sb at 3.56–3.77 Å, 2 Rb at 4.17 Å
Mg ×4 at 0.5000 0.5000 0.3267; neighbours 3 Sb at 2.60–2.72 Å, 2 Ba at 3.12 Å, 2 Rb at 3.43 Å
Sb ×8 at 0.8825 0.5000 0.9974; neighbours 1 Mg at 2.72 Å, 1 Sb at 2.96 Å, 6 Ba at 3.56–3.99 Å, 2 Rb at 3.66–3.81 Å
Sb ×4 at 0.5000 0.0000 0.3567; neighbours 2 Rb at 3.40 Å, 6 Ba at 3.63–3.77 Å
Sb ×4 at 0.0000 0.0000 0.1323; neighbours 1 Mg at 2.60 Å, 6 Ba at 3.50–4.23 Å, 2 Rb at 3.58 Å
Sb ×8 at 0.2500 0.7500 0.2454; neighbours 8 Ba at 3.58–4.07 Å, 2 Rb at 4.14 Å
O ×8 at 0.5000 0.7412 0.0055; neighbours 4 Ba at 2.42–2.59 Å
Volume 696.0 Å³ per formula unit, formation energy -2459 kJ/mol


Relaxed crystal structures (±0.03 eV per atom)

Rb2Ba8MgSb6O2
Space group P1 (No. 1), 19 atoms in the conventional cell
Cell: a = 9.276 Å, b = 9.485 Å, c = 9.909 Å, α = 113.90 °, β = 113.76 °, γ = 96.79 °
Rb ×1; neighbours 6 Sb at 3.42–4.10 Å, 8 Ba at 3.71–4.48 Å
Rb ×1; neighbours 6 Sb at 3.35–4.02 Å, 1 Mg at 3.59 Å, 8 Ba at 3.99–5.10 Å
Ba ×1; neighbours 1 O at 2.54 Å, 5 Sb at 3.56–4.17 Å, 2 Rb at 4.22–4.48 Å
Ba ×1; neighbours 1 O at 2.48 Å, 5 Sb at 3.56–4.27 Å, 2 Rb at 4.13–4.21 Å
Ba ×1; neighbours 1 O at 2.61 Å, 4 Sb at 3.28–4.32 Å, 2 Rb at 3.71–5.10 Å
Ba ×1; neighbours 1 O at 3.44 Å, 5 Sb at 3.48–3.80 Å, 2 Rb at 3.99–4.10 Å
Ba ×1; neighbours 1 O at 2.58 Å, 5 Sb at 3.49–4.04 Å, 2 Rb at 4.30–4.33 Å
Ba ×1; neighbours 1 O at 2.77 Å, 5 Sb at 3.44–3.84 Å, 2 Rb at 3.93–4.08 Å
Ba ×1; neighbours 1 O at 2.56 Å, 5 Sb at 3.57–3.80 Å, 2 Rb at 4.10–4.27 Å
Ba ×1; neighbours 1 O at 2.50 Å, 5 Sb at 3.49–3.91 Å, 2 Rb at 4.38–4.53 Å
Mg ×1; neighbours 1 O at 1.95 Å, 2 Sb at 2.75–2.80 Å, 1 Rb at 3.59 Å
Sb ×1; neighbours 1 Sb at 2.90 Å, 6 Ba at 3.44–3.57 Å, 2 Rb at 3.90–4.02 Å
Sb ×1; neighbours 6 Ba at 3.28–3.74 Å, 2 Rb at 3.35–3.48 Å
Sb ×1; neighbours 1 Sb at 2.90 Å, 6 Ba at 3.49–3.71 Å, 2 Rb at 3.76–3.87 Å
Sb ×1; neighbours 1 Mg at 2.75 Å, 2 Rb at 3.40–3.42 Å, 6 Ba at 3.48–4.32 Å
Sb ×1; neighbours 8 Ba at 3.41–4.27 Å, 2 Rb at 3.84–4.10 Å
Sb ×1; neighbours 1 Mg at 2.80 Å, 7 Ba at 3.69–4.18 Å, 2 Rb at 3.83–3.98 Å
O ×1; neighbours 1 Mg at 1.95 Å, 4 Ba at 2.58–3.44 Å
O ×1; neighbours 4 Ba at 2.48–2.56 Å
Volume 687.0 Å³ per formula unit, formation energy -26.38 eV per formula unit

---

Rb2Ba8MgSb6O2
Space group P1 (No. 1), 19 atoms in the conventional cell
Cell: a = 9.280 Å, b = 9.297 Å, c = 9.960 Å, α = 112.44 °, β = 115.95 °, γ = 93.97 °
Rb ×1; neighbours 6 Sb at 3.51–3.97 Å, 8 Ba at 3.91–4.30 Å
Rb ×1; neighbours 1 Mg at 3.06 Å, 5 Sb at 3.34–4.21 Å, 8 Ba at 3.73–5.08 Å
Ba ×1; neighbours 1 O at 2.53 Å, 5 Sb at 3.57–3.90 Å, 2 Rb at 3.97–4.30 Å, 1 Mg at 4.34 Å
Ba ×1; neighbours 1 O at 2.50 Å, 5 Sb at 3.55–3.98 Å, 2 Rb at 3.73–4.20 Å
Ba ×1; neighbours 1 O at 2.48 Å, 1 Mg at 3.20 Å, 5 Sb at 3.41–4.04 Å, 2 Rb at 4.17–5.03 Å
Ba ×1; neighbours 1 O at 2.45 Å, 4 Sb at 3.46–3.83 Å, 2 Rb at 3.91–4.29 Å
Ba ×1; neighbours 1 O at 2.60 Å, 5 Sb at 3.52–3.93 Å, 2 Rb at 4.24–4.25 Å
Ba ×1; neighbours 1 O at 2.54 Å, 5 Sb at 3.51–3.88 Å, 2 Rb at 3.86–4.22 Å
Ba ×1; neighbours 1 O at 2.52 Å, 4 Sb at 3.45–3.87 Å, 1 Mg at 4.17 Å, 2 Rb at 4.18–4.86 Å
Ba ×1; neighbours 1 O at 2.52 Å, 5 Sb at 3.60–3.86 Å, 1 Mg at 3.93 Å, 2 Rb at 4.17–5.08 Å
Mg ×1; neighbours 3 Sb at 2.75–2.95 Å, 1 Rb at 3.06 Å, 4 Ba at 3.20–4.34 Å
Sb ×1; neighbours 1 Mg at 2.75 Å, 6 Ba at 3.45–4.04 Å, 2 Rb at 3.62–3.65 Å
Sb ×1; neighbours 1 Sb at 2.91 Å, 6 Ba at 3.44–3.87 Å, 2 Rb at 3.61–3.74 Å
Sb ×1; neighbours 2 Rb at 3.35–3.51 Å, 6 Ba at 3.46–3.97 Å
Sb ×1; neighbours 1 Sb at 2.91 Å, 1 Mg at 2.95 Å, 6 Ba at 3.59–3.83 Å, 2 Rb at 3.97–4.21 Å
Sb ×1; neighbours 2 Rb at 3.34–3.70 Å, 7 Ba at 3.41–3.98 Å
Sb ×1; neighbours 1 Mg at 2.76 Å, 7 Ba at 3.69–4.04 Å, 1 Rb at 3.91 Å
O ×1; neighbours 4 Ba at 2.45–2.60 Å
O ×1; neighbours 4 Ba at 2.50–2.53 Å
Volume 684.8 Å³ per formula unit, formation energy -26.21 eV per formula unit

---

Ba2MgReO6
Space group Fm-3m (No. 225), 40 atoms in the conventional cell
Cell: a = 8.045 Å
Ba ×8; neighbours 12 O at 2.85 Å
Mg ×4; neighbours 6 O at 2.10 Å
Re ×4; neighbours 6 O at 1.92 Å
O ×24; neighbours 1 Re at 1.92 Å, 1 Mg at 2.10 Å, 4 Ba at 2.85 Å
Volume 130.2 Å³ per formula unit, formation energy -27.21 eV per formula unit
Same arrangement of atoms: K2CuYCl6, K2YAuBr6, Rb2KSmCl6, Cs2RbBiF6

---

Ba4MgRh4O12
Space group Cm (No. 8), 42 atoms in the conventional cell
Cell: a = 9.996 Å, b = 5.603 Å, c = 9.961 Å, β = 95.96 °
Ba ×2; neighbours 11 O at 2.55–3.10 Å
Ba ×2; neighbours 12 O at 2.62–3.46 Å
Ba ×2; neighbours 11 O at 2.41–3.34 Å
Ba ×2; neighbours 12 O at 2.67–3.56 Å
Mg ×2; neighbours 5 O at 1.88–2.21 Å
Rh ×2; neighbours 6 O at 1.96–2.09 Å
Rh ×2; neighbours 6 O at 1.97–2.15 Å
Rh ×2; neighbours 6 O at 1.99–2.07 Å
Rh ×2; neighbours 6 O at 1.91–2.12 Å
O ×4; neighbours 1 Mg at 2.02 Å, 2 Rh at 2.07–2.09 Å, 4 Ba at 2.74–3.56 Å
O ×4; neighbours 2 Rh at 1.99–2.06 Å, 4 Ba at 2.60–2.93 Å
O ×2; neighbours 2 Rh at 2.00–2.07 Å, 4 Ba at 2.41–2.94 Å
O ×2; neighbours 1 Mg at 1.88 Å, 2 Rh at 1.99–2.08 Å, 3 Ba at 2.76–2.82 Å
O ×4; neighbours 2 Rh at 2.12–2.15 Å, 1 Mg at 2.21 Å, 4 Ba at 2.72–3.46 Å
O ×4; neighbours 2 Rh at 1.96–2.01 Å, 4 Ba at 2.66–3.10 Å
O ×2; neighbours 2 Rh at 1.91–1.97 Å, 3 Ba at 2.62–2.82 Å
O ×2; neighbours 2 Rh at 2.06 Å, 4 Ba at 2.55–3.10 Å
Volume 277.5 Å³ per formula unit, formation energy -39.32 eV per formula unit